## Crystal structure (computed, machine-learned potential, ±0.05 eV/atom)

MgZn
Space group Amm2 (No. 38), 12 atoms in the conventional cell
Cell: a = 4.782 Å, b = 3.049 Å, c = 15.044 Å
Mg ×2 at 0.5000 0.0000 0.6661
Mg ×2 at 0.0000 0.0000 0.5442
Mg ×2 at 0.0000 0.5000 0.7335
Zn ×2 at 0.5000 0.0000 0.9938
Zn ×2 at 0.5000 0.5000 0.8395
Zn ×2 at 0.0000 0.0000 0.8897
Volume 36.6 Å³ per formula unit, formation energy 0.018 eV/atom